## Relaxed crystal structures (calculated, from a machine-learned potential, ±0.05 eV/atom)

### Ce2WO6
Space group P4_2/mnm (No. 136), 18 atoms in the conventional cell
Cell: a = 5.093 Å, c = 10.328 Å
Ce ×4 at 0.0000 0.0000 0.3320
W ×2 at 0.0000 0.0000 0.0000
O ×4 at 0.2656 0.2656 0.0000
O ×8 at 0.3205 0.3205 0.3606
Volume 133.9 Å³ per formula unit, formation energy -3.111 eV/atom

---

### EuCu2Sn2
Space group C2/m (No. 12), 10 atoms in the conventional cell
Cell: a = 11.040 Å, b = 4.274 Å, c = 4.781 Å, β = 108.78 °
Eu ×2 at 0.5000 0.5000 0.0000
Cu ×4 at 0.2403 0.5000 0.1421
Sn ×4 at 0.3583 0.0000 0.4291
Volume 106.8 Å³ per formula unit, formation energy -0.451 eV/atom

---

## Relaxed crystal structures (±0.05 eV per atom)

Mg4CeY
Space group F-43m (No. 216), 24 atoms in the conventional cell
Cell: a = 8.594 Å
Ce ×4; neighbours 12 Mg at 3.56 Å, 4 Y at 3.72 Å
Y ×4; neighbours 12 Mg at 3.56 Å, 4 Ce at 3.72 Å
Mg ×16; neighbours 6 Mg at 3.04 Å, 3 Y at 3.56 Å, 3 Ce at 3.56 Å
Volume 158.7 Å³ per formula unit, formation energy -0.62 eV per formula unit
Same arrangement of atoms: ScNi4In, CeSmFe4, YbCu4Cd, NdCu4In

---

LiAlGa2
Space group Pmm2 (No. 25), 4 atoms in the conventional cell
Cell: a = 2.896 Å, b = 4.632 Å, c = 4.849 Å
Li ×1; neighbours 8 Ga at 2.81–2.84 Å, 2 Al at 2.83 Å, 2 Li at 2.90 Å
Al ×1; neighbours 8 Ga at 2.79–2.85 Å, 2 Li at 2.83 Å, 2 Al at 2.90 Å
Ga ×1; neighbours 4 Li at 2.81–2.84 Å, 4 Ga at 2.84–2.90 Å, 4 Al at 2.85 Å
Ga ×1; neighbours 4 Al at 2.79–2.85 Å, 4 Li at 2.84 Å, 4 Ga at 2.84–2.90 Å
Volume 65.1 Å³ per formula unit, formation energy -0.47 eV per formula unit

---

## Crystal structures of Ce2Y2O7 (±7 kJ/mol)

a) Pmma, 153.4 Å³ per formula unit, relative energy 30.2 kJ/mol
   Ce: 8 O at 2.27–2.57 Å
   Y: 6 O at 2.17–2.32 Å
   O: 0 to 3 Y at 2.17–2.32 Å, 1 to 4 Ce at 2.27–2.57 Å

b) P-4m2, 155.1 Å³ per formula unit, relative energy 64.0 kJ/mol
   Ce: 8 O at 2.27–2.42 Å
   Y: 6 O at 2.15–2.43 Å
   O: 0 to 4 Y at 2.15–2.43 Å, 0 to 4 Ce at 2.27–2.42 Å

c) P1, 153.9 Å³ per formula unit, relative energy 0.0 kJ/mol
   Ce: 6 to 8 O at 2.17–2.69 Å
   Y: 6 to 7 O at 2.21–2.47 Å
   O: 0 to 3 Y at 2.21–2.47 Å, 1 to 4 Ce at 2.17–2.69 Å

---

## Crystal structures of Mg14CeZn (±7 meV/atom)

a) Amm2, 372.5 Å³ per formula unit, relative energy 0 meV/atom; a = 10.248 Å, b = 6.317 Å, c = 11.507 Å
   Ce: 14 Mg at 3.18–4.22 Å, 2 Zn at 3.19 Å
   Mg: 8 to 12 Mg at 3.06–3.39 Å, 0 to 1 Zn at 2.89–3.13 Å, 0 to 2 Ce at 3.18–4.22 Å
   Zn: 8 Mg at 2.89–3.13 Å, 2 Ce at 3.19 Å

b) P-6m2, 373.1 Å³ per formula unit, relative energy 14 meV/atom; a = 6.487 Å, c = 10.237 Å
   Ce: 12 Mg at 3.25 Å
   Mg: 10 to 12 Mg at 3.07–3.42 Å, 0 to 2 Zn at 3.06–3.24 Å, 0 to 2 Ce at 3.25 Å
   Zn: 12 Mg at 3.06–3.24 Å